# Crystal structure (computed, ±0.05 eV per atom)

CeNdN2
Space group R-3m (No. 166), 12 atoms in the conventional cell
Cell: a = 3.564 Å, c = 17.471 Å
Ce ×3 at 0.6667 0.3333 0.8333; neighbours 6 N at 2.48 Å
Nd ×3 at 0.0000 0.0000 0.0000; neighbours 6 N at 2.56 Å
N ×6 at 0.0000 0.0000 0.7541; neighbours 3 Ce at 2.48 Å, 3 Nd at 2.56 Å
Volume 64.1 Å³ per formula unit, formation energy -6.36 eV per formula unit
Same arrangement of atoms: NaDyS2, NaBiSe2, AgBiSe2, LiAlO2

# Crystal structures (±3 kJ/mol per atom)

### Ni2CeN17O24
Space group Pn-3 (No. 201), 88 atoms in the conventional cell, origin choice 2
Cell: a = 10.206 Å
Ce ×2 at 0.2500 0.2500 0.2500
Ni ×4 at 0.0000 0.5000 0.5000
N ×24 at 0.0004 0.3066 0.4934
N ×4 at 0.5000 0.0000 0.0000
N ×6 at 0.7500 0.2500 0.7500
O ×24 at 0.0305 0.2506 0.3896
O ×24 at 0.9695 0.2493 0.5915
Volume 531.6 Å³ per formula unit, formation energy 1103 kJ/mol

### Tl5Ni2CeN12O24
Space group P1 (No. 1), 88 atoms in the conventional cell
Cell: a = 10.940 Å, b = 10.944 Å, c = 11.169 Å, α = 86.68 °, β = 88.11 °, γ = 85.53 °
Ce: neighbours 8 O at 2.43–2.60 Å
Tl: neighbours 5 to 10 O at 2.63–3.11 Å
Ni: neighbours 3 to 6 N at 2.05–2.09 Å
N: neighbours 2 O at 1.21–1.28 Å, 0 to 1 Ni at 2.05–2.09 Å
O: neighbours 1 N at 1.21–1.28 Å, 0 to 3 Tl at 2.63–3.11 Å, 0 to 1 Ce at 2.43–2.60 Å
Volume 665.2 Å³ per formula unit, formation energy -2183 kJ/mol

### CeN8O18
Space group P2_1/c (No. 14), 54 atoms in the conventional cell
Cell: a = 7.958 Å, b = 6.350 Å, c = 15.007 Å, β = 121.22 °
Ce ×2 at 0.0000 0.0000 0.5000
N ×4 at 0.2127 0.7896 0.7987
N ×4 at 0.8554 0.7164 0.3169
N ×4 at 0.3408 0.7257 0.6126
N ×4 at 0.7583 0.7325 0.5545
O ×4 at 0.8050 0.6986 0.3828
O ×4 at 0.9665 0.8762 0.3298
O ×4 at 0.8069 0.5948 0.2455
O ×4 at 0.2155 0.7052 0.5161
O ×4 at 0.2993 0.8676 0.6586
O ×4 at 0.4879 0.6212 0.6575
O ×4 at 0.9383 0.7059 0.5888
O ×4 at 0.6932 0.8975 0.5001
O ×4 at 0.6609 0.3098 0.6253
Volume 324.3 Å³ per formula unit, formation energy -1254 kJ/mol

### CeN3O13
Space group Pca2_1 (No. 29), 136 atoms in the conventional cell
Cell: a = 13.361 Å, b = 11.684 Å, c = 12.258 Å
Ce ×4 at 0.2345 0.2814 0.6025
Ce ×4 at 0.2695 0.7796 0.3994
N ×4 at 0.4436 0.3165 0.6019
N ×4 at 0.0586 0.7968 0.4007
N ×4 at 0.2702 0.3377 0.8275
N ×4 at 0.2288 0.8356 0.1751
N ×4 at 0.0292 0.3371 0.6165
N ×4 at 0.4696 0.8555 0.3811
O ×4 at 0.5313 0.3350 0.6007
O ×4 at 0.9699 0.8097 0.4000
O ×4 at 0.4029 0.2410 0.6632
O ×4 at 0.1038 0.7254 0.3389
O ×4 at 0.3811 0.3707 0.5402
O ×4 at 0.1170 0.8538 0.4645
O ×4 at 0.2284 0.2453 0.8013
O ×4 at 0.2768 0.7468 0.1997
O ×4 at 0.2974 0.3564 0.9224
O ×4 at 0.2017 0.8546 0.0802
O ×4 at 0.2854 0.4106 0.7548
O ×4 at 0.2077 0.9048 0.2493
O ×4 at 0.1009 0.4094 0.6312
O ×4 at 0.3929 0.9218 0.3725
O ×4 at 0.0591 0.2337 0.6019
O ×4 at 0.4468 0.7492 0.3937
O ×4 at 0.9432 0.3643 0.6161
O ×4 at 0.5536 0.8894 0.3779
O ×4 at 0.4687 0.0071 0.5938
O ×4 at 0.0232 0.4941 0.4073
O ×4 at 0.5329 0.0186 0.6619
O ×4 at 0.9952 0.4860 0.3140
O ×4 at 0.2470 0.1134 0.5078
O ×4 at 0.2531 0.6121 0.4946
O ×4 at 0.2302 0.0886 0.6101
O ×4 at 0.2885 0.5875 0.3980
Volume 239.2 Å³ per formula unit, formation energy -1160 kJ/mol